# Ternary oxides from CuO and oxides of the alkaline earth metals (calculated, machine-learned potential, ±0.1 eV)

element  reaction                reaction energy per formula unit formed (eV)
Ca       2 CaO + CuO -> Ca2CuO3  0.00
Sr       2 SrO + CuO -> Sr2CuO3  −0.38
Ba       2 BaO + CuO -> Ba2CuO3  −0.49

* * *

# Ternary oxides from CuO and oxides of the alkaline earth metals (±0.13 eV)

| element | reaction | reaction energy per formula unit formed (eV) |
| --- | --- | --- |
| Mg | MgO + 3 CuO -> MgCu3O4 | 0.23 |
| Ca | CaO + 3 CuO -> CaCu3O4 | -0.05 |
| Ba | BaO + 3 CuO -> BaCu3O4 | -0.29 |

* * *

# Ternary oxides from BaO and oxides of the 3d metals (±0.07 eV)

element: Mn, Co, Ni, Cu, Zn
reaction: MnO + BaO = BaMnO2, CoO + BaO = BaCoO2, NiO + BaO = BaNiO2, CuO + BaO = BaCuO2, ZnO + BaO = BaZnO2
reaction energy per formula unit formed (eV): -0.04, -0.18, -0.33, -0.35, -0.18

* * *

# Ternary oxides from GeO2 and oxides of the 3d metals (±11 kJ/mol)

| element | reaction | energy per formula unit of product (kJ/mol) | change in volume (%) |
| --- | --- | --- | --- |
| Mn | 2 MnO + GeO2 ⟶ Mn2GeO4 | -52 | 19.5 |
| Co | 2 CoO + GeO2 ⟶ Co2GeO4 | -59 | -4.9 |
| Ni | 2 NiO + GeO2 ⟶ Ni2GeO4 | -59 | 8.3 |
| Cu | 2 CuO + GeO2 ⟶ Cu2GeO4 | -1 | 5.2 |
| Zn | 2 ZnO + GeO2 ⟶ Zn2GeO4 | -26 | 23.9 |

* * *

# Ternary oxides from BaO and oxides of group 14

element	reaction	energy per formula unit of product (kJ/mol)	change in volume (%)
Si	SiO2 + 2 BaO -> Ba2SiO4	-266	-9.3
Ge	GeO2 + 2 BaO -> Ba2GeO4	-243	5.2
Sn	SnO2 + 2 BaO -> Ba2SnO4	-164	-5.5
Pb	PbO2 + 2 BaO -> Ba2PbO4	-167	-1.8

* * *

# Ternary oxides from BaO and oxides of group 4 (±3 kcal/mol)

element,reaction,reaction energy per formula unit formed (kcal/mol),change in volume (%)
Ti,TiO2 + 2 BaO → Ba2TiO4,−44,7.3
Zr,ZrO2 + 2 BaO → Ba2ZrO4,−33,−1.6
Hf,HfO2 + 2 BaO → Ba2HfO4,−34,−2.1